## Solid-state reactions, energies at 0 K (computed, from a machine-learned potential)

2 K2S + ZrTe2 = 2 K2Te + ZrS2   -40 ± 6 kcal/mol
2 NaBr + BeSe = Na2Se + BeBr2   46 ± 4 kcal/mol